## Mixtures of solids and their lowest-energy products at 0 K (computed)

CaSe + Li2Se: no products of lower energy found
TcI4 + PbI2: no products of lower energy found
Sb2Te3 + 3 Pb ⟶ 2 Sb + 3 PbTe   -1.51 ± 0.3 eV
KBr + Sm: no products of lower energy found

RuSe2 + TiSe2: no products of lower energy found

SrI2 + Fe: no products of lower energy found

CdSe + Re: no products of lower energy found

CeCl3 + LuCl3: no products of lower energy found

TbF3 + Pu: no products of lower energy found

AcBr3 + BiBr3: no products of lower energy found

UCl6 + RbCl: no products of lower energy found

18 CuTe + 12 In → 2 Cu + Cu7In3 + 9 CuInTe2
Formation energies (kcal/mol): CuTe -6.0; In 0.0; Cu 0.0; Cu7In3 -24.2; CuInTe2 -34.6.
ΔE = 2×(0.0) + 1×(-24.2) + 9×(-34.6) − 18×(-6.0) − 12×(0.0) ≈ -228 ± 40 kcal/mol